Gd2S3O12 polymorphs (computed, from a machine-learned potential, ±11 kJ/mol)

1) P1, 230.7 Å³ per formula unit, energy above the lowest 0.0 kJ/mol; a = 6.177 Å, b = 6.329 Å, c = 7.012 Å, α = 89.1 °, β = 64.1 °, γ = 71.0 °
   Gd: 9 to 10 O at 2.30–2.68 Å
   S: 3 O at 1.44–1.57 Å, 0 to 1 S at 2.23 Å
   O: 0 to 1 S at 1.44–1.57 Å, 1 to 2 Gd at 2.30–2.68 Å, 0 to 2 O at 1.47 Å

2) P1, 270.2 Å³ per formula unit, energy above the lowest 197.6 kJ/mol; a = 6.304 Å, b = 6.761 Å, c = 6.981 Å, α = 80.1 °, β = 67.2 °, γ = 86.9 °
   Gd: 8 O at 2.28–2.74 Å
   S: 3 O at 1.46–1.57 Å
   O: 0 to 1 S at 1.46–1.57 Å, 0 to 2 Gd at 2.28–2.74 Å, 0 to 1 O at 1.20 Å